Relaxed crystal structures (calculated, machine-learned potential, ±3 kJ/mol per atom)

KMgAs3F18
Space group Pnma (No. 62), 92 atoms in the conventional cell
Cell: a = 10.287 Å, b = 13.806 Å, c = 9.321 Å
K ×4 at 0.4242 0.7500 0.5326; neighbours 8 F at 2.63–3.17 Å
Mg ×4 at 0.5000 0.5000 0.0000; neighbours 6 F at 1.96 Å
As ×4 at 0.5232 0.7500 0.1017; neighbours 6 F at 1.69–1.76 Å
As ×8 at 0.7046 0.5474 0.6940; neighbours 6 F at 1.69–1.77 Å
F ×8 at 0.5260 0.6223 0.1023; neighbours 1 As at 1.76 Å, 1 Mg at 1.96 Å
F ×4 at 0.3614 0.7500 0.1331; neighbours 1 As at 1.69 Å
F ×4 at 0.5520 0.7500 0.2817; neighbours 1 As at 1.70 Å, 1 K at 2.68 Å
F ×4 at 0.6871 0.7500 0.0718; neighbours 1 As at 1.71 Å, 1 K at 2.63 Å
F ×4 at 0.4971 0.7500 0.9215; neighbours 1 As at 1.70 Å
F ×8 at 0.5784 0.5513 0.8228; neighbours 1 As at 1.77 Å, 1 Mg at 1.97 Å
F ×8 at 0.7875 0.4659 0.7941; neighbours 1 As at 1.69 Å
F ×8 at 0.6281 0.4559 0.6057; neighbours 1 As at 1.70 Å, 1 K at 3.17 Å
F ×8 at 0.8299 0.5478 0.5649; neighbours 1 As at 1.76 Å, 1 Mg at 1.97 Å
F ×8 at 0.6214 0.6303 0.5946; neighbours 1 As at 1.70 Å, 1 K at 2.68 Å
F ×8 at 0.7810 0.6397 0.7826; neighbours 1 As at 1.71 Å, 1 K at 2.73 Å
Volume 331.0 Å³ per formula unit, formation energy -5797 kJ/mol

KMnAs3F18
Space group Pnma (No. 62), 92 atoms in the conventional cell
Cell: a = 10.500 Å, b = 13.756 Å, c = 9.418 Å
K ×4 at 0.9146 0.2500 0.0188; neighbours 9 F at 2.66–3.22 Å
Mn ×4 at 0.0000 0.0000 0.5000; neighbours 6 F at 2.10 Å
As ×4 at 0.0225 0.2500 0.6334; neighbours 6 F at 1.70–1.76 Å
As ×8 at 0.1980 0.0564 0.1885; neighbours 6 F at 1.70–1.77 Å
F ×8 at 0.0235 0.1219 0.6321; neighbours 1 As at 1.76 Å, 1 Mn at 2.10 Å
F ×4 at 0.8775 0.2500 0.7141; neighbours 1 As at 1.70 Å, 1 K at 2.90 Å
F ×4 at 0.0922 0.2500 0.7963; neighbours 1 As at 1.70 Å, 1 K at 2.80 Å
F ×4 at 0.1696 0.2500 0.5548; neighbours 1 As at 1.71 Å, 1 K at 2.66 Å
F ×4 at 0.9530 0.2500 0.4703; neighbours 1 As at 1.70 Å
F ×8 at 0.0759 0.0664 0.3177; neighbours 1 As at 1.77 Å, 1 Mn at 2.10 Å
F ×8 at 0.2726 0.9704 0.2871; neighbours 1 As at 1.70 Å
F ×8 at 0.1152 0.9679 0.1021; neighbours 1 As at 1.70 Å, 1 K at 3.22 Å
F ×8 at 0.3195 0.0507 0.0598; neighbours 1 As at 1.76 Å, 1 Mn at 2.10 Å
F ×8 at 0.1220 0.1429 0.0909; neighbours 1 As at 1.70 Å, 1 K at 2.72 Å
F ×8 at 0.2813 0.1448 0.2760; neighbours 1 As at 1.71 Å, 1 K at 2.79 Å
Volume 340.1 Å³ per formula unit, formation energy -5539 kJ/mol

KNa2AsF6
Space group Fm-3m (No. 225), 40 atoms in the conventional cell
Cell: a = 8.909 Å
K ×4 at 0.0000 0.0000 0.0000; neighbours 6 F at 2.43 Å
Na ×8 at 0.7500 0.7500 0.2500
As ×4 at 0.5000 0.0000 0.0000; neighbours 6 F at 2.02 Å
F ×24 at 0.2270 0.0000 0.5000; neighbours 1 As at 2.02 Å, 1 K at 2.43 Å
Volume 176.8 Å³ per formula unit, formation energy -2305 kJ/mol
Same arrangement of atoms: Tl2InGaF6

KNiAs3F18
Space group Pnma (No. 62), 92 atoms in the conventional cell
Cell: a = 10.247 Å, b = 13.555 Å, c = 9.321 Å
K ×4 at 0.0810 0.2500 0.4870; neighbours 9 F at 2.65–3.13 Å
Ni ×4 at 0.0000 0.0000 0.0000; neighbours 6 F at 1.99 Å
As ×8 at 0.7977 0.0522 0.3043; neighbours 6 F at 1.69–1.78 Å
As ×4 at 0.5156 0.7500 0.3788; neighbours 6 F at 1.69–1.77 Å
F ×4 at 0.0889 0.7500 0.2850; neighbours 1 As at 1.70 Å, 1 K at 2.75 Å
F ×8 at 0.1759 0.4544 0.0618; neighbours 1 As at 1.77 Å, 1 Ni at 1.99 Å
F ×8 at 0.4825 0.3805 0.6221; neighbours 1 As at 1.77 Å, 1 Ni at 1.99 Å
F ×8 at 0.2786 0.0359 0.7931; neighbours 1 As at 1.69 Å
F ×8 at 0.8750 0.3591 0.4016; neighbours 1 As at 1.70 Å, 1 K at 2.70 Å
F ×8 at 0.4215 0.4352 0.3282; neighbours 1 As at 1.78 Å, 1 Ni at 2.00 Å
F ×8 at 0.8859 0.9636 0.3902; neighbours 1 As at 1.70 Å, 1 K at 3.13 Å
F ×4 at 0.3683 0.7500 0.2950; neighbours 1 As at 1.70 Å, 1 K at 2.92 Å
F ×4 at 0.1656 0.7500 0.0407; neighbours 1 As at 1.71 Å, 1 K at 2.65 Å
F ×4 at 0.9430 0.7500 0.9580; neighbours 1 As at 1.69 Å
F ×8 at 0.7093 0.3591 0.2178; neighbours 1 As at 1.71 Å, 1 K at 2.75 Å
Volume 323.7 Å³ per formula unit, formation energy -5309 kJ/mol

KAsOF5
Space group Pbcn (No. 60), 192 atoms in the conventional cell
Cell: a = 29.082 Å, b = 11.421 Å, c = 8.885 Å
K ×8 at 0.6732 0.8650 0.7325; neighbours 8 F at 2.67–3.39 Å, 2 O at 2.85–3.04 Å
K ×4 at 0.5000 0.3214 0.7500; neighbours 12 F at 2.69–3.35 Å
K ×8 at 0.8408 0.8407 0.7610; neighbours 9 F at 2.63–2.87 Å
K ×4 at 0.5000 0.8558 0.7500; neighbours 6 F at 2.69–3.32 Å, 4 O at 2.83–3.03 Å
As ×8 at 0.7390 0.6209 0.9322; neighbours 5 F at 1.72–1.75 Å, 1 O at 1.78 Å
As ×8 at 0.9152 0.6013 0.6222; neighbours 5 F at 1.72–1.74 Å, 1 O at 1.79 Å
As ×8 at 0.5780 0.6186 0.5849; neighbours 5 F at 1.72–1.75 Å, 1 O at 1.78 Å
O ×8 at 0.5767 0.6765 0.7712; neighbours 1 As at 1.78 Å, 1 K at 3.03 Å
O ×8 at 0.7365 0.6531 0.7367; neighbours 1 As at 1.78 Å, 1 K at 3.04 Å
O ×8 at 0.5847 0.9454 0.6425; neighbours 1 As at 1.79 Å, 2 K at 2.83 Å
F ×8 at 0.6215 0.5206 0.6237; neighbours 1 As at 1.72 Å, 1 K at 2.63 Å
F ×8 at 0.9443 0.6079 0.7914; neighbours 1 As at 1.73 Å, 2 K at 2.95–3.32 Å
F ×8 at 0.5344 0.7147 0.5296; neighbours 1 As at 1.75 Å, 2 K at 2.71–2.73 Å
F ×8 at 0.6978 0.5146 0.9085; neighbours 1 As at 1.72 Å, 1 K at 2.63 Å
F ×8 at 0.6135 0.9111 0.9529; neighbours 1 As at 1.72 Å, 1 K at 2.67 Å
F ×8 at 0.7178 0.0175 0.9144; neighbours 1 As at 1.73 Å, 2 K at 2.71–3.39 Å
F ×8 at 0.9203 0.9262 0.8995; neighbours 1 As at 1.73 Å, 2 K at 2.80–2.93 Å
F ×8 at 0.6961 0.7232 0.9723; neighbours 1 As at 1.75 Å, 2 K at 2.76–2.87 Å
F ×8 at 0.6193 0.7251 0.5441; neighbours 1 As at 1.75 Å, 2 K at 2.80–2.87 Å
F ×8 at 0.9151 0.7523 0.6125; neighbours 1 As at 1.73 Å, 2 K at 2.73–2.86 Å
F ×8 at 0.8628 0.6099 0.7162; neighbours 1 As at 1.74 Å, 2 K at 2.74–2.99 Å
F ×8 at 0.7808 0.7290 0.9468; neighbours 1 As at 1.74 Å, 2 K at 2.72–3.06 Å
F ×8 at 0.9669 0.6010 0.5268; neighbours 1 As at 1.73 Å, 2 K at 2.69–3.35 Å
F ×8 at 0.5373 0.5157 0.6309; neighbours 1 As at 1.72 Å, 1 K at 2.69 Å
F ×8 at 0.7588 0.9031 0.6249; neighbours 1 As at 1.73 Å, 2 K at 2.70–2.77 Å
Volume 123.0 Å³ per formula unit, formation energy -1688 kJ/mol

KAsOF5
Space group Pnma (No. 62), 64 atoms in the conventional cell
Cell: a = 10.935 Å, b = 9.303 Å, c = 9.194 Å
K ×8 at 0.1565 0.4999 0.2763; neighbours 10 F at 2.62–3.38 Å, 2 O at 3.00–3.03 Å
As ×4 at 0.3961 0.2500 0.4450; neighbours 5 F at 1.72–1.74 Å, 1 O at 1.76 Å
As ×4 at 0.3912 0.2500 0.0944; neighbours 5 F at 1.73 Å, 1 O at 1.76 Å
O ×4 at 0.3293 0.2500 0.2707; neighbours 2 As at 1.76 Å, 2 K at 3.00 Å
O ×4 at 0.1671 0.2500 0.7499; neighbours 2 K at 3.03 Å
F ×4 at 0.4479 0.2500 0.6233; neighbours 1 As at 1.73 Å, 2 K at 2.95 Å
F ×4 at 0.5440 0.2500 0.1452; neighbours 1 As at 1.74 Å, 2 K at 2.73 Å
F ×8 at 0.2919 0.3817 0.4976; neighbours 1 As at 1.74 Å, 2 K at 2.75–2.85 Å
F ×8 at 0.5003 0.3824 0.4037; neighbours 1 As at 1.72 Å, 1 K at 2.62 Å
F ×8 at 0.3948 0.4364 0.0896; neighbours 1 As at 1.73 Å, 3 K at 2.99–3.18 Å
F ×4 at 0.2430 0.2500 0.0294; neighbours 1 As at 1.73 Å, 2 K at 3.38 Å
F ×4 at 0.4385 0.2500 0.9135; neighbours 1 As at 1.74 Å, 2 K at 2.84 Å
Volume 116.9 Å³ per formula unit, formation energy -1720 kJ/mol

* * *

Relaxed crystal structures (±0.03 eV/atom)

KAsO2F4
Space group C2/c (No. 15), 32 atoms in the conventional cell
Cell: a = 4.971 Å, b = 14.920 Å, c = 6.647 Å, β = 101.09 °
K ×4 at 0.0000 0.6240 0.2500
As ×4 at 0.0000 0.8823 0.2500
O ×8 at 0.9355 0.8802 0.5053
F ×8 at 0.2496 0.9648 0.3095
F ×8 at 0.2412 0.7992 0.3343
Volume 120.9 Å³ per formula unit, formation energy -1.739 eV/atom

KSbAsO4F2
Space group P1 (No. 1), 36 atoms in the conventional cell
Cell: a = 5.458 Å, b = 8.218 Å, c = 13.059 Å, α = 77.12 °, β = 88.25 °, γ = 87.98 °
K ×1 at 0.7533 0.3934 0.9237
K ×1 at 0.2358 0.9384 0.6249
K ×1 at 0.2219 0.6062 0.0747
K ×1 at 0.7428 0.0604 0.3745
Sb ×1 at 0.2524 0.3925 0.6583
Sb ×1 at 0.7852 0.8595 0.8597
Sb ×1 at 0.7734 0.6086 0.3422
Sb ×1 at 0.1908 0.1410 0.1396
As ×1 at 0.2822 0.3717 0.4071
As ×1 at 0.7074 0.8742 0.1146
As ×1 at 0.7506 0.6280 0.5934
As ×1 at 0.2735 0.1252 0.8851
O ×1 at 0.2179 0.3251 0.8087
O ×1 at 0.7111 0.8304 0.5653
O ×1 at 0.7787 0.6771 0.1916
O ×1 at 0.2713 0.1687 0.4356
O ×1 at 0.0165 0.5782 0.6610
O ×1 at 0.1471 0.9879 0.8285
O ×1 at 0.0489 0.4562 0.3265
O ×1 at 0.8290 0.0160 0.1691
O ×1 at 0.5441 0.4314 0.3350
O ×1 at 0.4073 0.8946 0.1023
O ×1 at 0.5239 0.5340 0.6770
O ×1 at 0.5724 0.0989 0.9007
O ×1 at 0.7700 0.5247 0.4945
O ×1 at 0.1053 0.1506 0.9914
O ×1 at 0.2789 0.4750 0.5060
O ×1 at 0.8736 0.8489 0.0076
F ×1 at 0.4739 0.2113 0.6514
F ×1 at 0.5415 0.6884 0.9271
F ×1 at 0.5173 0.7667 0.3532
F ×1 at 0.4337 0.3129 0.0718
F ×1 at 0.9664 0.3380 0.1224
F ×1 at 0.9923 0.7746 0.3596
F ×1 at 0.0092 0.6615 0.8774
F ×1 at 0.0005 0.2499 0.6385
Volume 142.6 Å³ per formula unit, formation energy -1.974 eV/atom

KZnAs3F18
Space group Pnma (No. 62), 92 atoms in the conventional cell
Cell: a = 10.303 Å, b = 13.597 Å, c = 9.336 Å
K ×4 at 0.4183 0.2500 0.5144
Zn ×4 at 0.5000 0.0000 0.0000
As ×4 at 0.5173 0.2500 0.1233
As ×8 at 0.7018 0.0531 0.6943
F ×8 at 0.5189 0.1201 0.1234
F ×4 at 0.3703 0.2500 0.2060
F ×4 at 0.5893 0.2500 0.2873
F ×4 at 0.6668 0.2500 0.0438
F ×4 at 0.4458 0.2500 0.9598
F ×8 at 0.5784 0.0647 0.8261
F ×8 at 0.7778 0.9655 0.7921
F ×8 at 0.6150 0.9645 0.6081
F ×8 at 0.8237 0.0467 0.5619
F ×8 at 0.6246 0.1412 0.5967
F ×8 at 0.7886 0.1419 0.7811
Volume 327.0 Å³ per formula unit, formation energy -2.446 eV/atom

KrAsF7
Space group P2_1/c (No. 14), 36 atoms in the conventional cell
Cell: a = 5.113 Å, b = 10.151 Å, c = 10.498 Å, β = 95.23 °
As ×4 at 0.0982 0.9850 0.7732
Kr ×4 at 0.4672 0.2267 0.9711
F ×4 at 0.8528 0.0884 0.8100
F ×4 at 0.9839 0.8657 0.8686
F ×4 at 0.2879 0.4563 0.4205
F ×4 at 0.6268 0.1251 0.5200
F ×4 at 0.2380 0.3896 0.1951
F ×4 at 0.9253 0.5725 0.1388
F ×4 at 0.3635 0.6131 0.2518
Volume 135.7 Å³ per formula unit, formation energy -1.496 eV/atom

LiAsF6
Space group R-3 (No. 148), 24 atoms in the conventional cell
Cell: a = 4.915 Å, c = 12.959 Å
Li ×3 at 0.3333 0.6667 0.1667
As ×3 at 0.0000 0.0000 0.0000
F ×18 at 0.6259 0.0296 0.2569
Volume 90.4 Å³ per formula unit, formation energy -2.591 eV/atom

Li3AsF6
Space group P1 (No. 1), 10 atoms in the conventional cell
Cell: a = 4.886 Å, b = 5.268 Å, c = 5.886 Å, α = 90.77 °, β = 109.32 °, γ = 94.04 °
Li ×1 at 0.3971 0.4731 0.9983
Li ×1 at 0.4283 0.1292 0.5025
Li ×1 at 0.4170 0.5935 0.4966
As ×1 at 0.9310 0.9216 0.9979
F ×1 at 0.6668 0.8824 0.6715
F ×1 at 0.1562 0.8556 0.3235
F ×1 at 0.6315 0.8069 0.0749
F ×1 at 0.3885 0.3588 0.7159
F ×1 at 0.4584 0.3551 0.2856
F ×1 at 0.0253 0.6238 0.9334
Volume 142.5 Å³ per formula unit, formation energy -2.726 eV/atom